Polymorphs of Li4VP2O8 (calculated, ±10 kJ/mol)

1) P-1, 149.6 Å³ per formula unit, relative energy 0.0 kJ/mol; a = 4.865 Å, b = 5.116 Å, c = 6.111 Å, α = 94.1 °, β = 93.7 °, γ = 98.6 °
   Li: 4 O at 1.89–2.20 Å
   V: 6 O at 2.13–2.20 Å
   P: 4 O at 1.53–1.55 Å
   O: 1 P at 1.53–1.55 Å, 1 to 3 Li at 1.89–2.20 Å, 0 to 1 V at 2.13–2.20 Å

2) P2_1/c, 162.8 Å³ per formula unit, relative energy 17.0 kJ/mol; a = 8.093 Å, b = 10.122 Å, c = 8.298 Å, β = 106.7 °
   Li: 3 to 4 O at 1.89–2.04 Å
   V: 5 O at 2.07–2.22 Å
   P: 4 O at 1.52–1.56 Å
   O: 1 P at 1.52–1.56 Å, 1 to 3 Li at 1.89–2.04 Å, 0 to 1 V at 2.07–2.22 Å

Polymorphs of Li4V2P3O12 (±14 kJ/mol)

a) Pna2_1, 230.4 Å³ per formula unit, relative energy 23.5 kJ/mol
   Li: 4 O at 1.89–2.09 Å
   V: 6 O at 1.93–2.16 Å
   P: 4 O at 1.48–1.57 Å
   O: 1 P at 1.48–1.57 Å, 1 V at 1.93–2.16 Å, 0 to 2 Li at 1.89–2.09 Å

b) P-1, 228.5 Å³ per formula unit, relative energy 0.0 kJ/mol
   Li: 3 to 4 O at 1.91–2.11 Å
   V: 6 O at 1.91–2.16 Å
   P: 4 O at 1.50–1.56 Å
   O: 1 P at 1.50–1.56 Å, 0 to 2 Li at 1.91–2.11 Å, 1 V at 1.91–2.16 Å

c) R3, 228.7 Å³ per formula unit, relative energy 38.4 kJ/mol
   Li: 3 to 4 O at 1.86–2.06 Å
   V: 6 O at 1.93–2.15 Å
   P: 4 O at 1.50–1.56 Å
   O: 1 P at 1.50–1.56 Å, 0 to 2 Li at 1.86–2.06 Å, 1 V at 1.93–2.15 Å

Crystal structure (±0.03 eV/atom)

### VP2O7
Space group P2_1/c (No. 14), 40 atoms in the conventional cell
Cell: a = 8.344 Å, b = 5.113 Å, c = 13.175 Å, β = 118.11 °
V ×4 at 0.7704 0.2585 0.0355; neighbours 6 O at 1.82–1.98 Å
P ×4 at 0.3269 0.2564 0.8609; neighbours 4 O at 1.50–1.59 Å
P ×4 at 0.2030 0.2676 0.6150; neighbours 4 O at 1.49–1.59 Å
O ×4 at 0.2515 0.9705 0.3515; neighbours 1 P at 1.51 Å, 1 V at 1.92 Å
O ×4 at 0.7445 0.5771 0.9497; neighbours 1 P at 1.49 Å, 1 V at 1.94 Å
O ×4 at 0.0162 0.2070 0.6062; neighbours 1 P at 1.54 Å, 1 V at 1.82 Å
O ×4 at 0.5224 0.2296 0.9558; neighbours 1 P at 1.52 Å, 1 V at 1.83 Å
O ×4 at 0.7886 0.9559 0.1286; neighbours 1 P at 1.50 Å, 1 V at 1.94 Å
O ×4 at 0.2156 0.9517 0.0862; neighbours 1 P at 1.50 Å, 1 V at 1.98 Å
O ×4 at 0.3423 0.2162 0.7464; neighbours 2 P at 1.59 Å
Volume 124.0 Å³ per formula unit, formation energy -2.458 eV/atom

Polymorphs of LiV2P5O16 (±16 kJ/mol)

a) Pc, 333.4 Å³ per formula unit, energy above the lowest 65.3 kJ/mol
   Li: 3 O at 1.88–2.04 Å
   V: 6 O at 1.91–2.11 Å
   P: 4 O at 1.47–1.63 Å
   O: 1 to 2 P at 1.47–1.63 Å, 0 to 1 Li at 1.88–2.04 Å, 0 to 1 V at 1.91–2.11 Å

b) Pc, 305.0 Å³ per formula unit, energy above the lowest 0.0 kJ/mol
   Li: 5 O at 2.08–2.42 Å
   V: 6 O at 1.91–2.07 Å
   P: 4 O at 1.48–1.61 Å
   O: 1 to 2 P at 1.48–1.61 Å, 0 to 1 V at 1.91–2.07 Å, 0 to 1 Li at 2.08–2.42 Å

Crystal structures (±0.05 eV/atom)

LiVPO5
Space group P2_12_12_1 (No. 19), 32 atoms in the conventional cell
Cell: a = 6.013 Å, b = 7.542 Å, c = 7.559 Å
Li ×4 at 0.7497 0.0838 0.8812
V ×4 at 0.0304 0.7353 0.9867
P ×4 at 0.2521 0.0818 0.8517
O ×4 at 0.7658 0.2774 0.0146
O ×4 at 0.2365 0.6403 0.8838
O ×4 at 0.0409 0.9645 0.8662
O ×4 at 0.4588 0.9587 0.8494
O ×4 at 0.7603 0.6645 0.8423
Volume 85.7 Å³ per formula unit, formation energy -2.540 eV/atom

MgTbTl
Space group P-62m (No. 189), 9 atoms in the conventional cell
Cell: a = 7.510 Å, c = 4.588 Å
Tb ×3 at 0.5737 0.0000 0.0000
Mg ×3 at 0.2443 0.0000 0.5000
Tl ×2 at 0.3333 0.6667 0.5000
Tl ×1 at 0.0000 0.0000 0.0000
Volume 74.7 Å³ per formula unit, formation energy -0.484 eV/atom

Na3PS4
Space group P-42_1c (No. 114), 16 atoms in the conventional cell
Cell: a = 6.886 Å, c = 7.038 Å
Na ×4 at 0.0000 0.5000 0.9189
Na ×2 at 0.0000 0.0000 0.5000
P ×2 at 0.0000 0.0000 0.0000
S ×8 at 0.3087 0.3479 0.6663
Volume 166.9 Å³ per formula unit, formation energy -1.073 eV/atom

Hf2MnZn
Space group P4/mmm (No. 123), 4 atoms in the conventional cell
Cell: a = 4.533 Å, c = 3.272 Å
Hf ×2 at 0.5000 0.0000 0.0000
Mn ×1 at 0.0000 0.0000 0.5000
Zn ×1 at 0.5000 0.5000 0.5000
Volume 67.2 Å³ per formula unit, formation energy -0.152 eV/atom

Polymorphs of VPO4 (±0.9 kcal/mol)

A) Pnma, 64.7 Å³ per formula unit, relative energy 1.2 kcal/mol; a = 8.636 Å, b = 6.415 Å, c = 4.675 Å
   V: 6 O at 1.91–2.14 Å
   P: 4 O at 1.52–1.56 Å
   O: 1 P at 1.52–1.56 Å, 1 to 2 V at 1.91–2.14 Å
B) C2/c, 70.2 Å³ per formula unit, relative energy 7.9 kcal/mol; a = 14.193 Å, b = 8.510 Å, c = 8.398 Å, β = 123.9 °
   V: 6 O at 1.91–2.11 Å, 1 to 2 V at 2.86 Å
   P: 4 O at 1.49–1.56 Å
   O: 1 P at 1.49–1.56 Å, 1 to 2 V at 1.91–2.11 Å
C) Pnma, 68.0 Å³ per formula unit, relative energy 6.1 kcal/mol; a = 9.853 Å, b = 5.720 Å, c = 4.829 Å
   V: 6 O at 1.91–2.08 Å
   P: 4 O at 1.50–1.57 Å
   O: 1 P at 1.50–1.57 Å, 1 to 2 V at 1.91–2.08 Å
D) C2/c, 69.6 Å³ per formula unit, relative energy 28.2 kcal/mol; a = 15.698 Å, b = 5.096 Å, c = 15.700 Å, β = 117.5 °
   V: 6 O at 1.88–2.15 Å
   P: 4 O at 1.44–1.62 Å
   O: 1 P at 1.44–1.62 Å, 0 to 2 V at 1.88–2.15 Å
E) Cmcm, 63.3 Å³ per formula unit, relative energy 0.0 kcal/mol; a = 5.216 Å, b = 7.751 Å, c = 6.265 Å
   V: 6 O at 1.92–2.07 Å
   P: 4 O at 1.51–1.56 Å
   O: 1 P at 1.51–1.56 Å, 1 to 2 V at 1.92–2.07 Å